Crystal structures of Tb2Ni7 (computed, machine-learned potential, ±6 kJ/mol)

a) P6_3/mmc, 126.2 Å³ per formula unit, relative energy 0.2 kJ/mol
   Tb: 12 Ni at 2.81–3.11 Å, 4 Tb at 3.18–3.48 Å
   Tb: 18 Ni at 2.85–3.26 Å, 2 Tb at 3.48–3.64 Å
   Ni: 6 Ni at 2.50 Å, 6 Tb at 2.93 Å
   Ni: 8 Ni at 2.44–2.46 Å, 4 Tb at 3.06 Å
   Ni: 7 Ni at 2.43–2.50 Å, 5 Tb at 2.81–3.26 Å
   Ni: 9 Ni at 2.43–2.84 Å, 3 Tb at 2.85 Å
   Ni: 9 Ni at 2.43–2.84 Å, 3 Tb at 2.85 Å
b) R-3m, 126.2 Å³ per formula unit, relative energy 0.0 kJ/mol
   Tb: 18 Ni at 2.85–3.26 Å, 2 Tb at 3.48–3.65 Å
   Tb: 12 Ni at 2.81–3.11 Å, 4 Tb at 3.18–3.48 Å
   Ni: 7 Ni at 2.43–2.50 Å, 5 Tb at 2.81–3.26 Å
   Ni: 8 Ni at 2.44–2.46 Å, 4 Tb at 3.06 Å
   Ni: 9 Ni at 2.43–2.84 Å, 3 Tb at 2.85 Å
   Ni: 9 Ni at 2.44–2.84 Å, 3 Tb at 2.85 Å
   Ni: 6 Ni at 2.50 Å, 6 Tb at 2.93 Å


Tb oxides (±0.03 eV per atom of the compound)

compound,O per Tb,formation energy per Tb (eV),formation energy per O (eV)
Tb2O3,1.50,-9.64,-6.42
Tb5O9,1.80,-9.97,-5.54
TbO2,2.00,-10.03,-5.02

2 Tb5O9 + O2 → 10 TbO2: -0.61 ± 0.6 eV, or -0.31 per O


Relaxed crystal structures (±3 kJ/mol per atom)

### Tb2WO6
Space group Pbca (No. 61), 72 atoms in the conventional cell
Cell: a = 5.544 Å, b = 15.759 Å, c = 10.620 Å
Tb ×8 at 0.9027 0.4366 0.1400; neighbours 7 O at 2.24–2.43 Å
Tb ×8 at 0.9492 0.2666 0.3572; neighbours 8 O at 2.22–3.21 Å
W ×8 at 0.3925 0.3798 0.8791; neighbours 6 O at 1.79–2.17 Å
O ×8 at 0.9246 0.4786 0.7111; neighbours 1 W at 1.84 Å, 2 Tb at 2.28–2.38 Å
O ×8 at 0.1140 0.4229 0.9530; neighbours 1 W at 1.86 Å, 2 Tb at 2.32–2.43 Å
O ×8 at 0.0886 0.3938 0.4886; neighbours 1 W at 1.79 Å, 2 Tb at 2.31–2.56 Å
O ×8 at 0.6797 0.3531 0.2703; neighbours 4 Tb at 2.22–2.31 Å
O ×8 at 0.6628 0.3305 0.7695; neighbours 2 W at 2.05–2.17 Å, 2 Tb at 2.36–2.39 Å
O ×8 at 0.8312 0.2648 0.5649; neighbours 1 W at 1.94 Å, 3 Tb at 2.30–3.21 Å
Volume 116.0 Å³ per formula unit, formation energy -2843 kJ/mol

### Tb2WO6
Space group P2_1 (No. 4), 18 atoms in the conventional cell
Cell: a = 5.571 Å, b = 5.382 Å, c = 8.115 Å, β = 96.96 °
Tb ×2 at 0.4800 0.9689 0.8615; neighbours 7 O at 2.22–2.56 Å
Tb ×2 at 0.9820 0.5204 0.8603; neighbours 7 O at 2.22–2.50 Å
W ×2 at 0.2455 0.5685 0.4787; neighbours 6 O at 1.79–2.49 Å
O ×2 at 0.2999 0.6356 0.7004; neighbours 1 W at 1.82 Å, 2 Tb at 2.37–2.40 Å
O ×2 at 0.5085 0.7067 0.4099; neighbours 2 W at 1.79–2.49 Å, 1 Tb at 2.56 Å
O ×2 at 0.2506 0.2407 0.9765; neighbours 4 Tb at 2.22–2.29 Å
O ×2 at 0.8006 0.8410 0.6897; neighbours 1 W at 1.83 Å, 2 Tb at 2.36–2.49 Å
O ×2 at 0.0227 0.8049 0.4127; neighbours 2 W at 1.81–2.31 Å, 1 Tb at 2.50 Å
O ×2 at 0.7502 0.2471 0.9726; neighbours 4 Tb at 2.22–2.30 Å
Volume 120.8 Å³ per formula unit, formation energy -2785 kJ/mol

### Tb2W3O12
Space group C2/c (No. 15), 68 atoms in the conventional cell
Cell: a = 7.603 Å, b = 11.304 Å, c = 11.296 Å, β = 109.25 °
Tb ×8 at 0.6665 0.3769 0.0930; neighbours 8 O at 2.32–2.42 Å
W ×8 at 0.8540 0.3923 0.4481; neighbours 5 O at 1.74–2.15 Å
W ×4 at 0.0000 0.1325 0.2500; neighbours 4 O at 1.76–1.81 Å
O ×8 at 0.7769 0.3171 0.3007; neighbours 1 W at 1.79 Å, 1 Tb at 2.32 Å
O ×8 at 0.6687 0.5416 0.2208; neighbours 1 W at 1.76 Å, 1 Tb at 2.35 Å
O ×8 at 0.1290 0.2095 0.3931; neighbours 1 W at 1.81 Å, 2 Tb at 2.39–2.42 Å
O ×8 at 0.9478 0.7167 0.0605; neighbours 1 W at 1.74 Å, 1 Tb at 2.40 Å
O ×8 at 0.6341 0.4518 0.4586; neighbours 1 W at 1.84 Å, 2 Tb at 2.32–2.42 Å
O ×8 at 0.9392 0.4633 0.0787; neighbours 2 W at 1.88–2.15 Å, 1 Tb at 2.35 Å
Volume 229.1 Å³ per formula unit, formation energy -4583 kJ/mol

### Tb2Zr8O19
Space group P-4m2 (No. 115), 29 atoms in the conventional cell
Cell: a = 3.607 Å, c = 25.901 Å
Tb ×2 at 0.0000 0.5000 0.4411; neighbours 6 O at 2.11–2.36 Å
Zr ×2 at 0.0000 0.5000 0.6570; neighbours 8 O at 2.11–2.31 Å
Zr ×2 at 0.5000 0.0000 0.7553; neighbours 8 O at 2.12–2.31 Å
Zr ×2 at 0.0000 0.5000 0.8535; neighbours 8 O at 2.14–2.28 Å
Zr ×2 at 0.5000 0.0000 0.9512; neighbours 8 O at 2.16–2.25 Å
O ×2 at 0.0000 0.0000 0.8994; neighbours 4 Zr at 2.16–2.25 Å
O ×1 at 0.5000 0.5000 0.0000; neighbours 4 Zr at 2.20 Å
O ×2 at 0.5000 0.5000 0.1908; neighbours 4 Zr at 2.14–2.28 Å
O ×2 at 0.0000 0.0000 0.3003; neighbours 4 Zr at 2.12–2.31 Å
O ×2 at 0.5000 0.5000 0.3855; neighbours 2 Zr at 2.11 Å, 2 Tb at 2.31 Å
O ×1 at 0.5000 0.5000 0.5000; neighbours 4 Tb at 2.36 Å
O ×2 at 0.0000 0.0000 0.6009; neighbours 2 Tb at 2.11 Å, 2 Zr at 2.31 Å
O ×2 at 0.5000 0.5000 0.7124; neighbours 4 Zr at 2.12–2.30 Å
O ×2 at 0.0000 0.0000 0.7993; neighbours 4 Zr at 2.13–2.28 Å
O ×2 at 0.5000 0.5000 0.9050; neighbours 4 Zr at 2.16–2.24 Å
O ×1 at 0.0000 0.0000 0.0000; neighbours 4 Zr at 2.20 Å
Volume 336.9 Å³ per formula unit, formation energy -10458 kJ/mol


Crystal structures of Tb2O3 (±0.8 kcal/mol)

a) Pn-3m, 75.4 Å³ per formula unit, energy above the lowest 46.1 kcal/mol
   Tb: 6 O at 2.30 Å
   O: 4 Tb at 2.30 Å
b) P-3m1, 68.1 Å³ per formula unit, energy above the lowest 3.7 kcal/mol
   Tb: 7 O at 2.21–2.56 Å
   O: 4 Tb at 2.21–2.33 Å
   O: 6 Tb at 2.56 Å
c) Ia-3, 75.8 Å³ per formula unit, energy above the lowest 0.0 kcal/mol
   Tb: 6 O at 2.26–2.35 Å
   Tb: 6 O at 2.30 Å
   O: 4 Tb at 2.26–2.35 Å
d) P-4m2, 78.3 Å³ per formula unit, energy above the lowest 27.5 kcal/mol
   Tb: 6 O at 2.23–2.45 Å
   O: 4 Tb at 2.23 Å
   O: 4 Tb at 2.23 Å
   O: 4 Tb at 2.45 Å